Relaxed crystal structures (computed, from a machine-learned potential, ±0.05 eV/atom)

### SrAlSiH
Space group P3m1 (No. 156), 4 atoms in the conventional cell
Cell: a = 4.192 Å, c = 4.917 Å
Sr ×1 at 0.0000 0.0000 0.0016; neighbours 3 H at 2.47 Å, 6 Si at 3.26–3.65 Å
Al ×1 at 0.6667 0.3333 0.4589; neighbours 1 H at 1.73 Å, 3 Si at 2.47 Å
Si ×1 at 0.3333 0.6667 0.5561; neighbours 3 Al at 2.47 Å, 6 Sr at 3.26–3.65 Å
H ×1 at 0.6667 0.3333 0.1064; neighbours 1 Al at 1.73 Å, 3 Sr at 2.47 Å
Volume 74.8 Å³ per formula unit, formation energy -0.509 eV/atom

---

### ReNS2O9
Space group P1 (No. 1), 26 atoms in the conventional cell
Cell: a = 6.934 Å, b = 7.153 Å, c = 7.622 Å, α = 85.99 °, β = 82.28 °, γ = 82.01 °
Re ×1 at 0.8179 0.4453 0.1482; neighbours 6 O at 1.64–2.32 Å
Re ×1 at 0.1818 0.5548 0.8517; neighbours 6 O at 1.64–2.32 Å
S ×1 at 0.7490 0.8353 0.0227; neighbours 4 O at 1.40–1.63 Å
S ×1 at 0.2506 0.1649 0.9773; neighbours 4 O at 1.40–1.63 Å
S ×1 at 0.1909 0.6102 0.2677; neighbours 4 O at 1.41–1.58 Å
S ×1 at 0.8087 0.3900 0.7323; neighbours 4 O at 1.41–1.58 Å
N ×1 at 0.4281 0.0382 0.5106; neighbours 1 N at 1.10 Å
N ×1 at 0.5765 0.9597 0.4897; neighbours 1 N at 1.10 Å
O ×1 at 0.7126 0.4436 0.9254; neighbours 1 S at 1.58 Å, 1 Re at 1.94 Å
O ×1 at 0.2870 0.5565 0.0747; neighbours 1 S at 1.58 Å, 1 Re at 1.94 Å
O ×1 at 0.9522 0.6918 0.9847; neighbours 1 S at 1.63 Å, 2 Re at 1.95–2.32 Å
O ×1 at 0.0474 0.3084 0.0153; neighbours 1 S at 1.63 Å, 2 Re at 1.95–2.32 Å
O ×1 at 0.6628 0.6964 0.1709; neighbours 1 S at 1.56 Å, 1 Re at 1.97 Å
O ×1 at 0.3368 0.3038 0.8291; neighbours 1 S at 1.56 Å, 1 Re at 1.97 Å
O ×1 at 0.0023 0.5069 0.2969; neighbours 1 S at 1.57 Å, 1 Re at 1.93 Å
O ×1 at 0.9974 0.4933 0.7031; neighbours 1 S at 1.57 Å, 1 Re at 1.93 Å
O ×1 at 0.6471 0.8493 0.8734; neighbours 1 S at 1.41 Å
O ×1 at 0.3526 0.1508 0.1266; neighbours 1 S at 1.41 Å
O ×1 at 0.7931 0.9956 0.0978; neighbours 1 S at 1.40 Å
O ×1 at 0.2065 0.0046 0.9021; neighbours 1 S at 1.40 Å
O ×1 at 0.3196 0.5165 0.3840; neighbours 1 S at 1.41 Å
O ×1 at 0.6800 0.4837 0.6160; neighbours 1 S at 1.41 Å
O ×1 at 0.1324 0.8071 0.2708; neighbours 1 S at 1.41 Å
O ×1 at 0.8672 0.1931 0.7291; neighbours 1 S at 1.41 Å
O ×1 at 0.6892 0.3085 0.2858; neighbours 1 Re at 1.64 Å
O ×1 at 0.3103 0.6918 0.7142; neighbours 1 Re at 1.64 Å
Volume 185.3 Å³ per formula unit, formation energy -1.160 eV/atom

---

### CaGe2O5
Space group C2/c (No. 15), 32 atoms in the conventional cell
Cell: a = 6.520 Å, b = 8.751 Å, c = 6.847 Å, β = 113.11 °
Ca ×4 at 0.5000 0.8296 0.7500; neighbours 9 O at 2.28–3.09 Å
Ge ×4 at 0.5000 0.8143 0.2500; neighbours 4 O at 1.74 Å
Ge ×4 at 0.0000 0.0000 0.5000; neighbours 6 O at 1.81–1.94 Å
O ×8 at 0.6061 0.2987 0.6020; neighbours 2 Ge at 1.74–1.92 Å, 2 Ca at 2.38–2.50 Å
O ×8 at 0.6934 0.9389 0.4274; neighbours 2 Ge at 1.75–1.94 Å, 2 Ca at 2.44–3.09 Å
O ×4 at 0.5000 0.5687 0.7500; neighbours 2 Ge at 1.81 Å, 1 Ca at 2.28 Å
Volume 89.8 Å³ per formula unit, formation energy -2.443 eV/atom

---

### LiTiNF6
Space group Pbcn (No. 60), 72 atoms in the conventional cell
Cell: a = 8.231 Å, b = 17.740 Å, c = 8.121 Å
Li ×4 at 0.0000 0.0075 0.2500; neighbours 4 F at 1.83–1.90 Å
Li ×4 at 0.0000 0.7425 0.2500; neighbours 4 F at 1.84–1.90 Å
Ti ×8 at 0.7732 0.8763 0.5043; neighbours 5 F at 1.74–1.85 Å
N ×8 at 0.7400 0.8572 0.0419; neighbours 1 F at 1.31 Å
F ×8 at 0.8489 0.6896 0.1283; neighbours 1 Ti at 1.84 Å, 1 Li at 1.84 Å
F ×8 at 0.8372 0.9213 0.6941; neighbours 1 Ti at 1.81 Å, 1 Li at 1.90 Å
F ×8 at 0.8748 0.7986 0.4041; neighbours 1 Ti at 1.81 Å, 1 Li at 1.90 Å
F ×8 at 0.7297 0.0690 0.5421; neighbours 1 N at 1.31 Å
F ×8 at 0.9148 0.9412 0.3991; neighbours 1 Li at 1.83 Å, 1 Ti at 1.85 Å
F ×8 at 0.6053 0.9128 0.4018; neighbours 1 Ti at 1.74 Å
Volume 148.2 Å³ per formula unit, formation energy -2.358 eV/atom

---

### PrIrIn2
Space group Cmcm (No. 63), 16 atoms in the conventional cell
Cell: a = 4.388 Å, b = 10.233 Å, c = 7.837 Å
Pr ×4 at 0.5000 0.4300 0.7500; neighbours 5 Ir at 2.92–4.19 Å, 10 In at 3.31–3.47 Å, 4 Pr at 4.17–4.39 Å
In ×8 at 0.5000 0.1446 0.5516; neighbours 3 Ir at 2.77–2.78 Å, 4 In at 3.07–3.18 Å, 5 Pr at 3.31–3.47 Å
Ir ×4 at 0.0000 0.2150 0.7500; neighbours 6 In at 2.77–2.78 Å, 5 Pr at 2.92–4.19 Å
Volume 88.0 Å³ per formula unit, formation energy -0.671 eV/atom

---

### CuAs12P4S12Br
Space group P31c (No. 159), 120 atoms in the conventional cell
Cell: a = 13.275 Å, c = 21.445 Å
Cu ×2 at 0.3333 0.6667 0.0609; neighbours 4 P at 2.21 Å
Cu ×2 at 0.0000 0.0000 0.2999; neighbours 4 P at 2.25–2.27 Å
As ×6 at 0.5752 0.5145 0.1964; neighbours 1 S at 2.24 Å, 2 As at 2.49 Å
As ×6 at 0.4338 0.3356 0.1395; neighbours 1 S at 2.24 Å, 2 As at 2.49 Å
As ×6 at 0.6147 0.4828 0.0866; neighbours 1 S at 2.24 Å, 2 As at 2.49 Å
As ×6 at 0.2960 0.5446 0.8168; neighbours 1 S at 2.24 Å, 2 As at 2.49 Å
As ×6 at 0.2588 0.3953 0.4412; neighbours 1 S at 2.25 Å, 2 As at 2.49 Å
As ×6 at 0.1096 0.4287 0.3904; neighbours 1 S at 2.25 Å, 2 As at 2.48 Å
As ×6 at 0.2901 0.4741 0.3332; neighbours 1 S at 2.25 Å, 2 As at 2.48 Å
As ×6 at 0.1093 0.0022 0.0535; neighbours 1 S at 2.24 Å, 2 As at 2.49 Å
P ×6 at 0.4159 0.5678 0.0948; neighbours 3 S at 2.08 Å, 1 Cu at 2.21 Å
P ×2 at 0.3333 0.6667 0.9576; neighbours 3 S at 2.08 Å, 1 Cu at 2.21 Å
P ×6 at 0.1003 0.1860 0.3349; neighbours 3 S at 2.08 Å, 1 Cu at 2.27 Å
P ×2 at 0.0000 0.0000 0.1950; neighbours 3 S at 2.08 Å, 1 Cu at 2.25 Å
S ×6 at 0.4932 0.6248 0.1817; neighbours 1 P at 2.08 Å, 1 As at 2.24 Å
S ×6 at 0.3085 0.3892 0.1044; neighbours 1 P at 2.08 Å, 1 As at 2.24 Å
S ×6 at 0.5495 0.5873 0.0365; neighbours 1 P at 2.08 Å, 1 As at 2.24 Å
S ×6 at 0.2843 0.5050 0.9192; neighbours 1 P at 2.08 Å, 1 As at 2.24 Å
S ×6 at 0.1858 0.2053 0.4192; neighbours 1 P at 2.08 Å, 1 As at 2.25 Å
S ×6 at 0.9889 0.2506 0.3521; neighbours 1 P at 2.08 Å, 1 As at 2.25 Å
S ×6 at 0.2281 0.3101 0.2772; neighbours 1 P at 2.08 Å, 1 As at 2.25 Å
S ×6 at 0.1449 0.0037 0.1556; neighbours 1 P at 2.08 Å, 1 As at 2.24 Å
Br ×2 at 0.6667 0.3333 0.1834
Br ×2 at 0.3333 0.6667 0.4446
Volume 818.2 Å³ per formula unit, formation energy -0.189 eV/atom